# Polymorphs of CsMg14Sb (calculated, machine-learned potential, ±2 kcal/mol)

A) P1, 460.0 Å³ per formula unit, energy above the lowest 0.0 kcal/mol; a = 5.976 Å, b = 6.049 Å, c = 14.098 Å, α = 93.2 °, β = 90.2 °, γ = 115.3 °
   Cs: 10 Mg at 3.84–4.67 Å, 2 Sb at 4.02–4.48 Å, 4 Cs at 5.98–6.05 Å
   Mg: 4 to 12 Mg at 3.02–3.32 Å, 0 to 2 Sb at 2.98–3.41 Å, 0 to 2 Cs at 3.84–4.67 Å
   Sb: 8 Mg at 2.98–3.41 Å, 2 Cs at 4.02–4.48 Å

B) P-6m2, 403.6 Å³ per formula unit, energy above the lowest 33.4 kcal/mol; a = 6.554 Å, c = 10.852 Å
   Cs: 18 Mg at 3.28–4.61 Å
   Mg: 10 to 12 Mg at 3.13–3.47 Å, 0 to 3 Cs at 3.28–4.61 Å, 0 to 2 Sb at 3.16–3.28 Å
   Sb: 12 Mg at 3.16–3.28 Å


# Polymorphs of CsMg14SiO16 (±5 kcal/mol)

a) P1, 376.7 Å³ per formula unit, relative energy 0.0 kcal/mol; a = 4.085 Å, b = 8.388 Å, c = 11.126 Å, α = 98.9 °, β = 90.1 °, γ = 90.0 °
   Cs: 8 O at 2.63–3.87 Å
   Mg: 4 to 6 O at 1.86–2.58 Å
   Si: 4 O at 1.62–1.67 Å
   O: 0 to 1 Si at 1.62–1.67 Å, 2 to 6 Mg at 1.86–2.58 Å, 0 to 2 Cs at 2.63–3.87 Å

b) P1, 360.3 Å³ per formula unit, relative energy 51.2 kcal/mol; a = 4.077 Å, b = 8.581 Å, c = 10.303 Å, α = 88.1 °, β = 90.0 °, γ = 90.0 °
   Cs: 10 O at 2.67–3.73 Å
   Mg: 4 to 6 O at 1.94–2.55 Å
   Si: 3 O at 1.64–1.66 Å
   O: 3 to 6 Mg at 1.94–2.55 Å, 0 to 2 Cs at 2.67–3.73 Å, 0 to 1 Si at 1.64–1.66 Å


# Polymorphs of CsMg14Sn (±2 kcal/mol)

1) P-6m2, 402.6 Å³ per formula unit, energy above the lowest 8.1 kcal/mol; a = 6.556 Å, c = 10.816 Å
   Cs: 18 Mg at 3.28–4.60 Å
   Mg: 10 to 12 Mg at 3.12–3.46 Å, 0 to 2 Sn at 3.15–3.28 Å, 0 to 3 Cs at 3.28–4.60 Å
   Sn: 12 Mg at 3.15–3.28 Å

2) Amm2, 404.3 Å³ per formula unit, energy above the lowest 0.0 kcal/mol; a = 10.740 Å, b = 6.748 Å, c = 11.156 Å
   Cs: 14 Mg at 3.17–4.38 Å, 3 Sn at 3.50–4.66 Å
   Mg: 5 to 12 Mg at 2.86–3.44 Å, 0 to 1 Sn at 2.90–3.35 Å, 0 to 2 Cs at 3.17–4.38 Å
   Sn: 8 Mg at 2.90–3.35 Å, 3 Cs at 3.50–4.66 Å